## Crystal structures (calculated, machine-learned potential, ±0.05 eV/atom)

### Na2Ca4Hf4SiS11O48
Space group P1 (No. 1), 210 atoms in the conventional cell
Cell: a = 8.888 Å, b = 15.381 Å, c = 23.094 Å, α = 90.11 °, β = 90.02 °, γ = 90.07 °
Na: neighbours 4 to 6 O at 2.21–2.93 Å
Ca: neighbours 6 O at 2.17–2.44 Å
Hf: neighbours 6 O at 1.87–2.22 Å
Si: neighbours 4 O at 1.56–1.68 Å
S: neighbours 4 O at 1.43–1.53 Å
O: neighbours 0 to 1 S at 1.43–1.53 Å, 0 to 1 Ca at 2.17–2.44 Å, 0 to 1 Hf at 1.87–2.22 Å, 0 to 1 Si at 1.56–1.68 Å, 0 to 1 Na at 2.21–2.93 Å
Volume 1052.4 Å³ per formula unit, formation energy -2.361 eV/atom

### Sn2Mo15Se19
Space group C2/c (No. 15), 144 atoms in the conventional cell
Cell: a = 16.866 Å, b = 9.410 Å, c = 20.133 Å, β = 105.46 °
Sn ×8 at 0.3637 0.7533 0.3880
Mo ×8 at 0.3438 0.8455 0.0590
Mo ×8 at 0.2789 0.5932 0.0567
Mo ×8 at 0.6856 0.3159 0.0606
Mo ×8 at 0.5442 0.8224 0.6341
Mo ×8 at 0.4575 0.5875 0.6345
Mo ×8 at 0.3872 0.8386 0.6346
Mo ×4 at 0.5000 0.9150 0.7500
Mo ×8 at 0.5793 0.6678 0.7497
Se ×8 at 0.4291 0.6275 0.0460
Se ×8 at 0.6241 0.0600 0.0505
Se ×8 at 0.7457 0.5661 0.0514
Se ×8 at 0.4816 0.0684 0.6429
Se ×8 at 0.6114 0.5624 0.6437
Se ×8 at 0.3030 0.6144 0.6456
Se ×4 at 0.5000 0.4334 0.7500
Se ×8 at 0.3472 0.9086 0.7507
Se ×8 at 0.3023 0.7571 0.1628
Se ×8 at 0.4302 0.7492 0.5311
Volume 769.9 Å³ per formula unit, formation energy -0.534 eV/atom

### BaYSnNbO6
Space group P1 (No. 1), 40 atoms in the conventional cell
Cell: a = 8.374 Å, b = 8.398 Å, c = 8.454 Å, α = 89.83 °, β = 89.93 °, γ = 88.15 °
Ba ×1 at 0.0028 0.0057 0.0097
Ba ×1 at 0.4999 0.4939 0.5070
Ba ×1 at 0.0002 0.4891 0.5084
Ba ×1 at 0.5043 0.4913 0.0037
Y ×1 at 0.2678 0.2305 0.7471
Y ×1 at 0.7451 0.7544 0.7591
Y ×1 at 0.2347 0.7467 0.2457
Y ×1 at 0.7555 0.2434 0.2601
Nb ×1 at 0.7514 0.7417 0.2452
Nb ×1 at 0.2485 0.2548 0.2561
Nb ×1 at 0.7539 0.2566 0.7464
Nb ×1 at 0.2518 0.7391 0.7571
Sn ×1 at 0.4873 0.9213 0.4859
Sn ×1 at 0.0051 0.4294 0.9753
Sn ×1 at 0.5044 0.0039 0.0794
Sn ×1 at 0.0039 0.9729 0.5684
O ×1 at 0.1932 0.9828 0.7410
O ×1 at 0.8128 0.0207 0.7474
O ×1 at 0.2525 0.0228 0.2175
O ×1 at 0.7397 0.9878 0.2157
O ×1 at 0.0020 0.2875 0.7557
O ×1 at 0.0183 0.2795 0.2466
O ×1 at 0.0090 0.7474 0.6898
O ×1 at 0.9723 0.7407 0.2794
O ×1 at 0.2197 0.2766 0.0027
O ×1 at 0.2291 0.7481 0.9776
O ×1 at 0.7935 0.2711 0.9900
O ×1 at 0.7400 0.7366 0.0208
O ×1 at 0.2582 0.5141 0.7318
O ×1 at 0.7437 0.4946 0.7436
O ×1 at 0.2870 0.4891 0.2518
O ×1 at 0.7106 0.5182 0.2660
O ×1 at 0.5297 0.2616 0.7715
O ×1 at 0.4911 0.2310 0.2095
O ×1 at 0.4781 0.7569 0.7518
O ×1 at 0.4977 0.8010 0.2443
O ×1 at 0.2599 0.2628 0.4794
O ×1 at 0.2900 0.7629 0.5026
O ×1 at 0.7602 0.2678 0.5207
O ×1 at 0.6953 0.7637 0.4881
Volume 148.6 Å³ per formula unit, formation energy -2.997 eV/atom

### V3O10
Space group Ama2 (No. 40), 52 atoms in the conventional cell
Cell: a = 8.546 Å, b = 19.811 Å, c = 4.452 Å
V ×8 at 0.4441 0.5819 0.0211
V ×4 at 0.7500 0.6906 0.0192
O ×8 at 0.4436 0.5796 0.6644
O ×8 at 0.5806 0.6443 0.1331
O ×4 at 0.2500 0.6012 0.1344
O ×8 at 0.3272 0.7214 0.6498
O ×4 at 0.5000 0.5000 0.1395
O ×4 at 0.7500 0.6950 0.6641
O ×4 at 0.7500 0.5409 0.5683
Volume 188.4 Å³ per formula unit, formation energy -1.586 eV/atom

### Li3FeV4O12
Space group P1 (No. 1), 20 atoms in the conventional cell
Cell: a = 4.937 Å, b = 5.273 Å, c = 7.306 Å, α = 95.59 °, β = 90.45 °, γ = 90.17 °
Li ×1 at 0.5073 0.0734 0.2117
Li ×1 at 0.0004 0.5652 0.2152
Li ×1 at 0.4920 0.0711 0.7133
V ×1 at 0.0065 0.0157 0.9911
V ×1 at 0.4841 0.4941 0.4952
V ×1 at 0.9948 0.9936 0.4786
V ×1 at 0.5112 0.5115 0.0050
Fe ×1 at 0.0031 0.5747 0.7107
O ×1 at 0.2944 0.7800 0.5905
O ×1 at 0.1267 0.9627 0.2659
O ×1 at 0.3101 0.1536 0.9597
O ×1 at 0.1864 0.2759 0.5893
O ×1 at 0.8114 0.2680 0.0802
O ×1 at 0.3827 0.4619 0.2710
O ×1 at 0.6373 0.4592 0.7605
O ×1 at 0.1678 0.6503 0.9523
O ×1 at 0.8278 0.6631 0.4686
O ×1 at 0.6852 0.7727 0.0841
O ×1 at 0.8706 0.9617 0.7750
O ×1 at 0.7002 0.1507 0.4523
Volume 189.3 Å³ per formula unit, formation energy -2.339 eV/atom

### Li4Fe3SbP4O16
Space group P1 (No. 1), 28 atoms in the conventional cell
Cell: a = 4.725 Å, b = 5.973 Å, c = 11.065 Å, α = 98.01 °, β = 97.77 °, γ = 90.39 °
Li ×1 at 0.0651 0.3132 0.9939
Li ×1 at 0.0861 0.7941 0.9735
Li ×1 at 0.4155 0.6765 0.5045
Li ×1 at 0.4202 0.1996 0.5256
Fe ×1 at 0.5296 0.0030 0.7797
Fe ×1 at 0.6188 0.6152 0.1862
Fe ×1 at 0.0068 0.4870 0.7187
Sb ×1 at 0.9946 0.9789 0.2789
P ×1 at 0.8216 0.4150 0.4298
P ×1 at 0.6210 0.5341 0.8960
P ×1 at 0.4846 0.0863 0.0764
P ×1 at 0.0317 0.9586 0.6065
O ×1 at 0.7117 0.4433 0.5558
O ×1 at 0.7040 0.1777 0.3596
O ×1 at 0.6706 0.5962 0.3601
O ×1 at 0.7110 0.9601 0.6066
O ×1 at 0.8144 0.0858 0.0922
O ×1 at 0.7341 0.3132 0.8303
O ×1 at 0.7376 0.7218 0.8308
O ×1 at 0.7872 0.5682 0.0278
O ×1 at 0.3410 0.0486 0.9412
O ×1 at 0.3792 0.8782 0.1305
O ×1 at 0.3774 0.3112 0.1345
O ×1 at 0.2993 0.5343 0.8931
O ×1 at 0.1422 0.4208 0.4412
O ×1 at 0.1816 0.7741 0.6758
O ×1 at 0.1854 0.1818 0.6733
O ×1 at 0.1277 0.9230 0.4776
Volume 306.3 Å³ per formula unit, formation energy -2.270 eV/atom

### LiSi5O10
Space group P-4m2 (No. 115), 16 atoms in the conventional cell
Cell: a = 6.895 Å, c = 6.395 Å
Li ×1 at 0.5000 0.5000 0.5000
Si ×4 at 0.2696 0.0000 0.1191
Si ×1 at 0.0000 0.0000 0.5000
O ×4 at 0.1917 0.0000 0.3565
O ×4 at 0.1909 0.1909 0.0000
O ×2 at 0.5000 0.0000 0.1203
Volume 304.0 Å³ per formula unit, formation energy -2.840 eV/atom

### YbAu2Sn
Space group Fm-3m (No. 225), 16 atoms in the conventional cell
Cell: a = 6.886 Å
Yb ×4 at 0.0000 0.5000 0.5000
Sn ×4 at 0.0000 0.0000 0.5000
Au ×8 at 0.2500 0.2500 0.7500
Volume 81.6 Å³ per formula unit, formation energy -0.582 eV/atom
Same arrangement of atoms: CaNdAg2, ErTmZn2, NaGdTl2, DyHoHg2